Relaxed crystal structure (calculated, machine-learned potential, ±0.03 eV per atom)

MgMn12O17F7
Space group P1 (No. 1), 37 atoms in the conventional cell
Cell: a = 4.612 Å, b = 5.599 Å, c = 14.796 Å, α = 85.70 °, β = 88.33 °, γ = 84.39 °
Mg ×1; neighbours 1 F at 1.95 Å, 4 O at 2.02–2.16 Å
Mn ×1; neighbours 4 O at 1.87–2.30 Å, 2 F at 1.93–2.00 Å
Mn ×1; neighbours 4 O at 1.88–2.09 Å, 2 F at 2.05–2.26 Å
Mn ×1; neighbours 5 O at 1.81–2.61 Å, 1 F at 1.91 Å, 2 Mn at 2.52–2.81 Å
Mn ×1; neighbours 4 O at 1.83–2.32 Å, 2 F at 1.92–1.99 Å
Mn ×1; neighbours 4 O at 1.81–2.09 Å, 2 F at 2.05–2.50 Å
Mn ×1; neighbours 3 O at 1.84–1.96 Å, 3 F at 2.01–2.13 Å
Mn ×1; neighbours 4 O at 1.91–1.94 Å, 2 F at 2.07–2.20 Å, 1 Mn at 2.81 Å
Mn ×1; neighbours 5 O at 1.81–1.95 Å, 1 F at 2.01 Å, 1 Mn at 2.78 Å
Mn ×1; neighbours 5 O at 1.81–1.96 Å, 1 F at 1.98 Å, 1 Mn at 2.76 Å
Mn ×1; neighbours 4 O at 2.00–2.65 Å, 2 F at 2.08 Å, 1 Mn at 2.52 Å
Mn ×1; neighbours 5 O at 1.82–1.90 Å, 1 F at 2.01 Å, 1 Mn at 2.76 Å
Mn ×1; neighbours 5 O at 1.81–1.93 Å, 1 F at 2.06 Å, 1 Mn at 2.78 Å
O ×1; neighbours 3 Mn at 1.87–1.92 Å
O ×1; neighbours 3 Mn at 1.83–1.97 Å
O ×1; neighbours 3 Mn at 1.93–1.98 Å, 1 Mg at 2.12 Å
O ×1; neighbours 2 Mn at 1.81–1.88 Å, 1 Mg at 2.02 Å
O ×1; neighbours 3 Mn at 1.81–2.30 Å
O ×1; neighbours 3 Mn at 1.84–2.32 Å
O ×1; neighbours 3 Mn at 1.82–1.95 Å
O ×1; neighbours 4 Mn at 1.91–2.65 Å
O ×1; neighbours 3 Mn at 1.81–2.09 Å
O ×1; neighbours 3 Mn at 1.82–2.09 Å
O ×1; neighbours 3 Mn at 1.81–1.94 Å
O ×1; neighbours 4 Mn at 1.94–2.61 Å, 1 Mg at 2.16 Å
O ×1; neighbours 3 Mn at 1.89–2.01 Å, 1 Mg at 2.06 Å
O ×1; neighbours 3 Mn at 1.82–2.17 Å
O ×1; neighbours 3 Mn at 1.88–1.92 Å
O ×1; neighbours 3 Mn at 1.89–1.91 Å
O ×1; neighbours 3 Mn at 1.81–2.19 Å
F ×1; neighbours 3 Mn at 1.91–2.20 Å
F ×1; neighbours 3 Mn at 1.98–2.26 Å
F ×1; neighbours 3 Mn at 1.93–2.50 Å
F ×1; neighbours 3 Mn at 2.00–2.05 Å
F ×1; neighbours 1 Mg at 1.95 Å, 2 Mn at 2.01–2.09 Å
F ×1; neighbours 3 Mn at 1.92–2.13 Å
F ×1; neighbours 3 Mn at 1.99–2.06 Å
Volume 379.0 Å³ per formula unit, formation energy -78.96 eV per formula unit

---

Relaxed crystal structure (±0.7 kcal/mol per atom)

### MgMn6O8F4
Space group P1 (No. 1), 19 atoms in the conventional cell
Cell: a = 5.584 Å, b = 5.799 Å, c = 7.585 Å, α = 107.19 °, β = 96.74 °, γ = 114.02 °
Mg ×1 at 0.0359 0.0105 0.5045; neighbours 3 F at 1.92–2.02 Å, 3 O at 1.98–2.06 Å
Mn ×1 at 0.3198 0.5330 0.8574; neighbours 5 O at 1.91–2.16 Å, 1 F at 2.34 Å
Mn ×1 at 0.6361 0.0059 0.6724; neighbours 3 O at 1.84–1.94 Å, 3 F at 1.97–2.23 Å
Mn ×1 at 0.3960 0.9025 0.2600; neighbours 4 O at 1.81–2.04 Å
Mn ×1 at 0.6671 0.4878 0.1632; neighbours 5 O at 1.90–2.47 Å, 1 F at 2.35 Å
Mn ×1 at 0.0000 0.4875 0.4936; neighbours 4 O at 1.90–1.94 Å, 2 F at 2.15–2.36 Å
Mn ×1 at 0.0031 0.0050 0.0108; neighbours 3 O at 1.84–1.91 Å, 3 F at 2.00–2.22 Å
O ×1 at 0.3521 0.6972 0.6713; neighbours 3 Mn at 1.84–1.91 Å
O ×1 at 0.0509 0.6911 0.3269; neighbours 3 Mn at 1.94–2.04 Å, 1 Mg at 1.98 Å
O ×1 at 0.2055 0.8247 0.0222; neighbours 3 Mn at 1.81–2.16 Å
O ×1 at 0.6178 0.8364 0.4145; neighbours 3 Mn at 1.83–2.47 Å, 1 Mg at 2.06 Å
O ×1 at 0.6445 0.2752 0.3168; neighbours 3 Mn at 1.91 Å
O ×1 at 0.9630 0.3039 0.6724; neighbours 3 Mn at 1.94 Å, 1 Mg at 2.02 Å
O ×1 at 0.2968 0.3330 0.0246; neighbours 3 Mn at 1.90–1.94 Å
O ×1 at 0.6842 0.7210 0.0239; neighbours 3 Mn at 1.91–1.93 Å
F ×1 at 0.0996 0.1878 0.3224; neighbours 1 Mg at 1.94 Å, 2 Mn at 2.15–2.18 Å
F ×1 at 0.4099 0.2060 0.6522; neighbours 1 Mg at 1.92 Å, 2 Mn at 2.05–2.34 Å
F ×1 at 0.7635 0.1681 0.9540; neighbours 3 Mn at 1.97–2.35 Å
F ×1 at 0.9257 0.8343 0.6951; neighbours 1 Mg at 2.02 Å, 3 Mn at 2.22–2.36 Å
Volume 206.2 Å³ per formula unit, formation energy -1021 kcal/mol